## Tb2SeO2 polymorphs (calculated, machine-learned potential, ±3 kJ/mol)

A) P-3m1, 86.6 Å³ per formula unit, relative energy 0.0 kJ/mol
   Tb: 4 O at 2.29 Å, 3 Se at 2.96 Å
   Se: 6 Tb at 2.96 Å
   O: 4 Tb at 2.29 Å

B) I4/mmm, 87.0 Å³ per formula unit, relative energy 21.5 kJ/mol
   Tb: 4 O at 2.23 Å, 4 Se at 3.26 Å
   Se: 8 Tb at 3.26 Å
   O: 4 Tb at 2.23 Å

* * *

## Tb2Si3 polymorphs (±7 meV/atom)

A) Cmcm, 106.0 Å³ per formula unit, energy above the lowest 392 meV/atom
   Tb: 4 Si at 2.86–3.00 Å, 12 Tb at 2.99–4.33 Å
   Tb: 11 Si at 3.15–3.21 Å, 8 Tb at 3.83–4.33 Å
   Si: 4 Si at 2.35–2.37 Å, 3 Tb at 3.15–3.18 Å
   Si: 1 Si at 2.28 Å, 8 Tb at 2.86–3.21 Å
   Si: 3 Si at 2.28–2.37 Å, 4 Tb at 3.19 Å
B) Imm2, 105.4 Å³ per formula unit, energy above the lowest 64 meV/atom
   Tb: 10 Si at 2.97–3.14 Å, 8 Tb at 3.87–4.00 Å
   Tb: 8 Si at 2.91–3.07 Å, 8 Tb at 3.87–4.00 Å
   Si: 3 Si at 2.31–2.37 Å, 6 Tb at 2.97–3.07 Å
   Si: 2 Si at 2.37 Å, 6 Tb at 2.94–3.14 Å
   Si: 1 Si at 2.31 Å, 6 Tb at 2.91–3.05 Å
C) P-6m2, 106.5 Å³ per formula unit, energy above the lowest 234 meV/atom
   Tb: 9 Si at 2.97–3.05 Å, 8 Tb at 3.75–4.01 Å
   Si: 3 Si at 2.30 Å, 6 Tb at 3.05 Å
   Si: 6 Tb at 2.97 Å
   Si: 3 Si at 2.30 Å, 6 Tb at 3.05 Å
D) Cmcm, 98.6 Å³ per formula unit, energy above the lowest 0 meV/atom
   Tb: 12 Si at 3.05–3.34 Å, 8 Tb at 3.79–4.12 Å
   Tb: 7 Si at 2.90–2.94 Å, 10 Tb at 3.67–4.12 Å
   Si: 3 Si at 2.30 Å, 6 Tb at 3.05–3.09 Å
   Si: 3 Si at 2.31–2.42 Å, 6 Tb at 2.90–3.09 Å
   Si: 2 Si at 2.42 Å, 7 Tb at 2.91–3.34 Å

* * *

## Tb2WO6 polymorphs (±1.4 kcal/mol)

1) C2/c, 114.6 Å³ per formula unit, energy above the lowest 2.0 kcal/mol; a = 16.237 Å, b = 11.035 Å, c = 5.363 Å, β = 107.5 °
   Tb: 8 O at 2.19–2.75 Å
   W: 6 O at 1.80–2.80 Å
   O: 2 to 4 Tb at 2.19–2.75 Å, 0 to 2 W at 1.80–2.80 Å

2) P2/c, 112.4 Å³ per formula unit, energy above the lowest 0.0 kcal/mol; a = 7.614 Å, b = 5.353 Å, c = 11.391 Å, β = 104.4 °
   Tb: 8 O at 2.24–3.10 Å
   W: 6 O at 1.84–2.08 Å
   O: 1 W at 1.84–2.08 Å, 2 to 3 Tb at 2.24–3.10 Å

3) P2_1, 120.8 Å³ per formula unit, energy above the lowest 15.8 kcal/mol; a = 5.571 Å, b = 5.382 Å, c = 8.115 Å, β = 97.0 °
   Tb: 7 O at 2.22–2.56 Å
   W: 6 O at 1.79–2.49 Å
   O: 0 to 2 W at 1.79–2.49 Å, 1 to 4 Tb at 2.22–2.56 Å

4) Pbca, 116.0 Å³ per formula unit, energy above the lowest 2.0 kcal/mol; a = 5.544 Å, b = 15.759 Å, c = 10.620 Å
   Tb: 7 to 8 O at 2.22–3.21 Å
   W: 6 O at 1.79–2.17 Å
   O: 0 to 2 W at 1.79–2.17 Å, 2 to 4 Tb at 2.22–3.21 Å

5) P2_12_12_1, 117.5 Å³ per formula unit, energy above the lowest 3.7 kcal/mol; a = 5.232 Å, b = 9.052 Å, c = 9.923 Å
   Tb: 7 to 9 O at 2.24–3.22 Å
   W: 6 O at 1.84–2.01 Å
   O: 1 W at 1.84–2.01 Å, 2 to 3 Tb at 2.24–3.22 Å

* * *

## Tb3AlC polymorphs (±3 kJ/mol)

a) Pm-3m, 116.3 Å³ per formula unit, relative energy 0.0 kJ/mol
   Tb: 2 C at 2.44 Å, 8 Tb at 3.45 Å, 4 Al at 3.45 Å
   Al: 12 Tb at 3.45 Å
   C: 6 Tb at 2.44 Å
b) Cm, 196.2 Å³ per formula unit, relative energy 500.6 kJ/mol
   Tb: 1 C at 2.23 Å, 2 Al at 2.89–2.94 Å, 8 Tb at 3.84–4.26 Å
   Tb: 1 C at 2.23 Å, 2 Al at 2.89–2.94 Å, 8 Tb at 3.84–4.25 Å
   Al: 1 C at 2.06 Å, 6 Tb at 2.89–2.94 Å
   C: 1 Al at 2.06 Å, 3 Tb at 2.23 Å

* * *

## Tb3Ce polymorphs (±7 meV/atom)

A) I4/mmm, 126.8 Å³ per formula unit, energy above the lowest 23 meV/atom; a = 5.034 Å, c = 10.006 Å
   Tb (0.000, 0.500, 0.250): 8 Tb at 3.55 Å, 4 Ce at 3.55 Å
   Tb (0.500, 0.500, 0.000): 8 Tb at 3.55 Å, 4 Ce at 3.56 Å
   Ce (0.000, 0.000, 0.000): 12 Tb at 3.55 Å, 4 Ce at 5.03 Å
B) P6_3/mmc, 128.7 Å³ per formula unit, energy above the lowest 14 meV/atom; a = 7.196 Å, c = 5.740 Å
   Tb (0.331, 0.165, 0.750): 8 Tb at 3.53–3.62 Å, 4 Ce at 3.55–3.60 Å
   Ce (0.667, 0.333, 0.250): 12 Tb at 3.55–3.60 Å, 6 Ce at 5.05 Å
C) P-6m2, 127.4 Å³ per formula unit, energy above the lowest 0 meV/atom; a = 3.565 Å, c = 11.572 Å
   Tb (0.000, 0.000, 0.000): 12 Tb at 3.51–3.57 Å
   Tb (0.667, 0.333, 0.754): 9 Tb at 3.51–3.57 Å, 3 Ce at 3.59 Å
   Ce (0.000, 0.000, 0.500): 6 Ce at 3.57 Å, 6 Tb at 3.59 Å

* * *

## Tb3Er polymorphs

A) Pm-3m, 122.8 Å³ per formula unit, relative energy 0 meV/atom; a = 4.970 Å
   Tb (0.000, 0.500, 0.500): 8 Tb at 3.51 Å, 4 Er at 3.51 Å
   Er (0.000, 0.000, 0.000): 12 Tb at 3.51 Å

B) I4/mmm, 122.9 Å³ per formula unit, relative energy 0 meV/atom; a = 4.971 Å, c = 9.948 Å
   Tb (0.000, 0.500, 0.250): 8 Tb at 3.51 Å, 4 Er at 3.52 Å
   Tb (0.500, 0.500, 0.000): 4 Er at 3.51 Å, 8 Tb at 3.52 Å
   Er (0.000, 0.000, 0.000): 12 Tb at 3.51 Å